Li4Mn3J3W2O16 in Cm (No. 8): J = V, Cr, Co, Ni and Cu (computed, ±0.7 kcal/mol per atom)

compound        a (Å)   b (Å)  c (Å)  β (°)  volume per formula unit (Å³)  formation energy (kcal/mol)
Li4Mn3V3W2O16   10.343  5.981  9.653  90.7   298.5                         -1503
Li4Mn3Cr3W2O16  10.184  5.896  9.624  91.5   288.9                         -1456
Li4Mn3Co3W2O16  10.318  5.755  9.635  91.2   286.0                         -1290
Li4Mn3Ni3W2O16  10.231  5.749  9.568  91.8   281.2                         -1293
Li4Mn3Cu3W2O16  10.141  5.831  9.669  94.0   285.2                         -1218

---

Li4Mn5L3O16 in Cm (No. 8): L = Cr, Fe, Co and Ni (±0.03 eV per atom)

Li4Mn5Cr3O16: a 9.975 Å; b 5.687 Å; c 9.287 Å; β 92.0 °; volume per formula unit 263.3 Å³; L–O distance 1.91 Å; formation energy from the elements -60.21 eV per formula unit. Li4Mn5Fe3O16: a 10.017 Å; b 5.735 Å; c 9.258 Å; β 91.2 °; volume per formula unit 265.9 Å³; L–O distance 1.93 Å; formation energy from the elements -54.60 eV per formula unit. Li4Mn5Co3O16: a 9.732 Å; b 5.636 Å; c 9.174 Å; β 90.3 °; volume per formula unit 251.6 Å³; L–O distance 1.87 Å; formation energy from the elements -52.33 eV per formula unit. Li4Mn5Ni3O16: a 9.951 Å; b 5.620 Å; c 9.177 Å; β 92.1 °; volume per formula unit 256.5 Å³; L–O distance 1.85 Å; formation energy from the elements -50.51 eV per formula unit.

---

Li4E3TeO8 in R-3m (No. 166): E = Fe, Co, Ni and Cu (±0.7 kcal/mol per atom)

compound: Li4Fe3TeO8, Li4Co3TeO8, Li4Ni3TeO8, Li4Cu3TeO8
a (Å): 6.110, 6.030, 5.948, 6.025
c (Å): 14.295, 14.303, 14.310, 14.215
E–O distance (Å): 2.03, 2.02, 2.02, 1.96
energy of formation (kcal/mol): -648, -619, -616, -544